Crystal structures (computed, machine-learned potential, ±0.7 kcal/mol per atom)

### Cr10Sb3Te7
Space group C2 (No. 5), 40 atoms in the conventional cell
Cell: a = 13.010 Å, b = 6.985 Å, c = 10.161 Å, β = 109.46 °
Cr ×4; neighbours 1 Sb at 2.77 Å, 5 Te at 2.79–2.82 Å, 2 Cr at 3.08–3.13 Å
Cr ×4; neighbours 2 Sb at 2.77 Å, 4 Te at 2.79–2.82 Å, 2 Cr at 3.04–3.13 Å
Cr ×4; neighbours 2 Sb at 2.77 Å, 4 Te at 2.79–2.81 Å, 2 Cr at 3.05–3.14 Å
Cr ×4; neighbours 2 Sb at 2.77 Å, 4 Te at 2.78–2.82 Å, 2 Cr at 3.05–3.14 Å
Cr ×4; neighbours 2 Sb at 2.77 Å, 4 Te at 2.79–2.82 Å, 2 Cr at 3.04–3.14 Å
Sb ×2; neighbours 6 Cr at 2.77 Å
Sb ×4; neighbours 6 Cr at 2.77 Å
Te ×4; neighbours 6 Cr at 2.79–2.82 Å
Te ×4; neighbours 6 Cr at 2.79 Å
Te ×4; neighbours 6 Cr at 2.78–2.82 Å
Te ×2; neighbours 6 Cr at 2.79–2.82 Å
Volume 435.3 Å³ per formula unit, formation energy −70 kcal/mol

### Cu14Sc14O37
Space group Cm (No. 8), 130 atoms in the conventional cell
Cell: a = 11.325 Å, b = 3.419 Å, c = 38.885 Å, β = 94.92 °
Sc: neighbours 6 to 7 O at 2.02–2.46 Å
Cu: neighbours 2 to 5 O at 1.78–2.39 Å
O: neighbours 1 to 3 Cu at 1.78–2.39 Å, 1 to 3 Sc at 2.02–2.46 Å
Volume 750.0 Å³ per formula unit, formation energy −3547 kcal/mol